## Median bond lengths in relaxed crystals (computed, machine-learned potential)

bond  neighbours  average length, median (Å)  average length, middle 80% (Å)  crystals  example
Ca–I  6           3.12                        3.09–3.15                       77        Sr2CaI6

---

{"bond": "Cr(IV)–F", "neighbours": "6", "average length, median (Å)": "1.82", "average length, middle 80% (Å)": "1.81–1.85", "crystals": "19", "example": "CaCr2F10"}

---

Ga–F: neighbours 6; average length, median 1.88 Å; average length, middle 80% 1.87–1.90 Å; crystals 91; example KTl2GaF6.

---

bond,neighbours,"average length, median (Å)","average length, middle 80% (Å)",crystals,example
Mo–N,4,1.87,1.84–1.91,39,Rb6MoN4
Mo–N,6,2.11,2.10–2.13,5,MgMoN2

---

- Ba(II)–N: neighbours 4, average length, median 2.79 Å, average length, middle 80% 2.72–2.83 Å, crystals 7, example NaBaN
- Ba(II)–N: neighbours 5, average length, median 2.82 Å, average length, middle 80% 2.78–2.86 Å, crystals 8, example Ba2CdN2
- Ba(II)–N: neighbours 6, average length, median 2.93 Å, average length, middle 80% 2.81–3.04 Å, crystals 11, example Ba5Zr2N6

---

bond,neighbours,"average length, median (Å)","average length, middle 80% (Å)",crystals,example
Cd(II)–N,2,2.05,2.04–2.05,4,KCdN
Cd(II)–N,4,2.35,2.25–2.42,9,ZnCd2N2